# Relaxed crystal structure (calculated, ±0.7 kcal/mol per atom)

CoTe2
Space group P-3m1 (No. 164), 3 atoms in the conventional cell
Cell: a = 3.758 Å, c = 5.398 Å
Co ×1 at 0.0000 0.0000 0.0000
Te ×2 at 0.6667 0.3333 0.7538
Volume 66.0 Å³ per formula unit, formation energy -18 kcal/mol
Same arrangement of atoms: PtS2, TmI2, RhTe2, CdCl2